# Relaxed crystal structure (calculated, machine-learned potential, ±0.7 kcal/mol per atom)

### Li3Fe3O8
Space group Cmc2_1 (No. 36), 56 atoms in the conventional cell
Cell: a = 5.575 Å, b = 9.993 Å, c = 9.664 Å
Li ×4 at 0.0000 0.3380 0.5021
Li ×4 at 0.0000 0.3373 0.8884
Li ×4 at 0.0000 0.0010 0.0001
Fe ×8 at 0.7539 0.4128 0.2142
Fe ×4 at 0.0000 0.1657 0.2165
O ×8 at 0.7351 0.4264 0.6158
O ×4 at 0.0000 0.4798 0.3244
O ×4 at 0.0000 0.3448 0.1015
O ×4 at 0.5000 0.4819 0.3182
O ×8 at 0.7710 0.2570 0.3178
O ×4 at 0.5000 0.3448 0.1072
Volume 134.6 Å³ per formula unit, formation energy -502 kcal/mol

* * *

# Li3FeR2O6 in C2/m (No. 12): R = Ti, V, Cr and Co (±0.03 eV per atom)

| compound | a (Å) | b (Å) | c (Å) | β (°) | R–O distance (Å) | energy of formation (eV per formula unit) |
| --- | --- | --- | --- | --- | --- | --- |
| Li3FeTi2O6 | 12.870 | 2.922 | 5.937 | 104.2 | 1.92 | -31.39 |
| Li3FeV2O6 | 12.815 | 2.911 | 5.866 | 103.8 | 2.01 | -28.00 |
| Li3FeCr2O6 | 12.718 | 2.906 | 5.838 | 103.6 | 1.99 | -27.12 |
| Li3FeCo2O6 | 12.506 | 2.844 | 5.740 | 104.4 | 1.90 | -21.79 |

* * *

# Li5G2Fe5O12 in C2 (No. 5): G = Cr, Mn, Co and Ni

Li5Cr2Fe5O12: a 5.017 Å; b 8.838 Å; c 9.688 Å; β 100.7 °; energy of formation -48.22 eV per formula unit. Li5Mn2Fe5O12: a 5.156 Å; b 8.789 Å; c 9.696 Å; β 99.4 °; energy of formation -46.99 eV per formula unit. Li5Co2Fe5O12: a 5.106 Å; b 8.775 Å; c 9.681 Å; β 100.0 °; energy of formation -43.99 eV per formula unit. Li5Ni2Fe5O12: a 5.076 Å; b 8.751 Å; c 9.658 Å; β 100.0 °; energy of formation -44.16 eV per formula unit.

* * *

# Crystal structures of LiFe2O4 (±7 meV/atom)

A) P1, 68.7 Å³ per formula unit, relative energy 0 meV/atom
   Li: 4 to 6 O at 1.88–2.15 Å
   Fe: 4 to 6 O at 1.76–2.12 Å
   O: 2 to 4 Fe at 1.76–2.12 Å, 0 to 2 Li at 1.88–2.15 Å

B) Cm, 69.2 Å³ per formula unit, relative energy 17 meV/atom
   Li: 4 to 6 O at 1.90–2.06 Å
   Fe: 4 to 6 O at 1.77–2.12 Å
   O: 0 to 2 Li at 1.90–2.06 Å, 2 to 4 Fe at 1.77–2.12 Å

C) P1, 67.2 Å³ per formula unit, relative energy 9 meV/atom
   Li: 4 O at 1.74–1.99 Å
   Fe: 6 O at 1.83–2.13 Å
   O: 3 Fe at 1.83–2.13 Å, 1 Li at 1.74–1.99 Å

D) Cc, 68.0 Å³ per formula unit, relative energy 10 meV/atom
   Li: 4 O at 1.75–1.98 Å
   Fe: 6 O at 1.84–2.14 Å
   O: 1 Li at 1.75–1.98 Å, 3 Fe at 1.84–2.14 Å

E) P2/m, 69.2 Å³ per formula unit, relative energy 44 meV/atom
   Li: 6 O at 2.06–2.13 Å
   Fe: 6 O at 1.86–2.02 Å
   O: 3 Fe at 1.86–2.02 Å, 1 to 2 Li at 2.06–2.13 Å

F) P1, 69.1 Å³ per formula unit, relative energy 0 meV/atom
   Li: 4 to 6 O at 1.89–2.19 Å
   Fe: 4 to 6 O at 1.76–2.10 Å
   O: 2 to 4 Fe at 1.76–2.10 Å, 0 to 2 Li at 1.89–2.19 Å

G) R-3m, 70.5 Å³ per formula unit, relative energy 6 meV/atom
   Li: 4 O at 1.88–1.99 Å
   Fe: 6 O at 1.88–2.02 Å
   O: 3 Fe at 1.88–2.02 Å, 1 Li at 1.88–1.99 Å

H) P-1, 69.9 Å³ per formula unit, relative energy 77 meV/atom
   Li: 5 O at 2.00–2.29 Å
   Fe: 6 O at 1.86–2.14 Å
   O: 3 Fe at 1.86–2.14 Å, 1 to 2 Li at 2.00–2.29 Å